Relaxed crystal structures (calculated, from a machine-learned potential, ±1.2 kcal/mol per atom)

CrSi2
Space group P6_422 (No. 181), 9 atoms in the conventional cell
Cell: a = 4.414 Å, c = 6.338 Å
Cr ×3 at 0.0000 0.5000 0.3333; neighbours 10 Si at 2.47–2.55 Å, 4 Cr at 3.06 Å
Si ×6 at 0.8341 0.6682 0.0000; neighbours 5 Si at 2.46–2.55 Å, 5 Cr at 2.47–2.55 Å
Volume 35.6 Å³ per formula unit, formation energy -20 kcal/mol
Same arrangement of atoms: VSi2

Cr3Si
Space group Pm-3n (No. 223), 8 atoms in the conventional cell
Cell: a = 4.533 Å
Cr ×6 at 0.0000 0.5000 0.2500; neighbours 10 Cr at 2.27–2.78 Å, 4 Si at 2.53 Å
Si ×2 at 0.5000 0.5000 0.5000; neighbours 12 Cr at 2.53 Å
Volume 46.6 Å³ per formula unit, formation energy -27 kcal/mol
Same arrangement of atoms: PtTl3, Mo3Pt, Mo3Al, Mo3Os

CrSi2
Space group I4/mmm (No. 139), 6 atoms in the conventional cell
Cell: a = 3.082 Å, c = 7.509 Å
Cr ×2 at 0.0000 0.0000 0.0000; neighbours 10 Si at 2.50–2.53 Å, 4 Cr at 3.08 Å
Si ×4 at 0.0000 0.0000 0.6635; neighbours 5 Si at 2.45–2.54 Å, 5 Cr at 2.50–2.53 Å
Volume 35.7 Å³ per formula unit, formation energy -21 kcal/mol
Same arrangement of atoms: DyAu2, TiAu2, TmAu2, DyAg2

Cr5Si3
Space group I4/mcm (No. 140), 32 atoms in the conventional cell
Cell: a = 9.102 Å, c = 4.611 Å
Cr ×4 at 0.5000 0.0000 0.7500; neighbours 10 Cr at 2.31–2.83 Å, 4 Si at 2.43 Å
Cr ×16 at 0.4235 0.2736 0.5000; neighbours 6 Si at 2.40–2.63 Å, 9 Cr at 2.54–3.08 Å
Si ×4 at 0.0000 0.0000 0.2500; neighbours 2 Si at 2.31 Å, 8 Cr at 2.46 Å
Si ×8 at 0.3336 0.8336 0.5000; neighbours 10 Cr at 2.40–2.63 Å
Volume 95.5 Å³ per formula unit, formation energy -49 kcal/mol
Same arrangement of atoms: La5Tl3, Ta5Ga3, V5Si3, Ho5In3